# Crystal structures (calculated, machine-learned potential, ±0.05 eV per atom)

### Mg14FeB
Space group Pm (No. 6), 16 atoms in the conventional cell
Cell: a = 6.141 Å, b = 8.918 Å, c = 6.212 Å, β = 103.51 °
Mg ×1 at 0.4350 0.0000 0.1399; neighbours 11 Mg at 3.03–3.50 Å
Mg ×1 at 0.9076 0.0000 0.5322; neighbours 11 Mg at 3.02–3.32 Å
Mg ×1 at 0.3353 0.5000 0.5928; neighbours 1 B at 2.50 Å, 2 Fe at 2.89–3.33 Å, 9 Mg at 2.94–3.29 Å
Mg ×1 at 0.4432 0.0000 0.6450; neighbours 11 Mg at 3.09–3.51 Å
Mg ×1 at 0.9099 0.5000 0.1568; neighbours 1 B at 2.46 Å, 2 Fe at 2.82–3.33 Å, 9 Mg at 2.89–3.29 Å
Mg ×1 at 0.8890 0.0000 0.0138; neighbours 11 Mg at 3.02–3.26 Å
Mg ×2 at 0.0620 0.3065 0.8260; neighbours 1 B at 2.55 Å, 1 Fe at 2.90 Å, 10 Mg at 2.97–3.45 Å
Mg ×2 at 0.6708 0.3159 0.4407; neighbours 1 B at 2.51 Å, 1 Fe at 2.86 Å, 11 Mg at 2.96–3.51 Å
Mg ×2 at 0.1685 0.2325 0.3255; neighbours 10 Mg at 2.92–3.39 Å, 1 Fe at 3.03 Å
Mg ×2 at 0.5829 0.2884 0.9232; neighbours 1 B at 2.49 Å, 1 Fe at 2.82 Å, 9 Mg at 2.89–3.18 Å
Fe ×1 at 0.3634 0.5000 0.1346; neighbours 12 Mg at 2.82–3.33 Å
B ×1 at 0.7479 0.5000 0.7545; neighbours 8 Mg at 2.46–2.55 Å
Volume 330.8 Å³ per formula unit, formation energy 2.63 eV per formula unit

### Na3LaTiSiP2O12
Space group Cc (No. 9), 240 atoms in the conventional cell
Cell: a = 15.171 Å, b = 9.190 Å, c = 21.834 Å, β = 94.50 °
Na ×4 at 0.0234 0.9382 0.4900; neighbours 6 O at 2.31–3.04 Å
Na ×4 at 0.1830 0.5133 0.1648; neighbours 6 O at 2.25–2.72 Å
Na ×4 at 0.9091 0.4911 0.8384; neighbours 6 O at 2.34–3.01 Å
Na ×4 at 0.0136 0.6783 0.7473; neighbours 8 O at 2.26–2.93 Å
Na ×4 at 0.1859 0.1945 0.7610; neighbours 7 O at 2.28–2.79 Å
Na ×4 at 0.6741 0.6058 0.4202; neighbours 8 O at 2.26–3.05 Å
Na ×4 at 0.3416 0.6265 0.4403; neighbours 7 O at 2.26–3.04 Å
Na ×4 at 0.1328 0.1456 0.1091; neighbours 6 O at 2.20–2.65 Å
Na ×4 at 0.8343 0.1682 0.0736; neighbours 7 O at 2.28–2.83 Å
La ×4 at 0.9757 0.0679 0.6422; neighbours 8 O at 2.28–2.93 Å
La ×4 at 0.1850 0.4750 0.3293; neighbours 8 O at 2.34–3.15 Å
La ×4 at 0.8474 0.5331 0.0061; neighbours 8 O at 2.29–2.72 Å
Ti ×4 at 0.9948 0.9616 0.3366; neighbours 6 O at 1.85–2.15 Å
Ti ×4 at 0.1218 0.5075 0.0146; neighbours 5 O at 1.84–2.06 Å
Ti ×4 at 0.8189 0.5286 0.6808; neighbours 6 O at 1.82–2.23 Å
Si ×4 at 0.8582 0.8459 0.7384; neighbours 4 O at 1.58–1.70 Å
Si ×4 at 0.1581 0.7639 0.4140; neighbours 4 O at 1.60–1.69 Å
Si ×4 at 0.6775 0.3232 0.0738; neighbours 4 O at 1.60–1.68 Å
P ×4 at 0.6518 0.3933 0.7540; neighbours 4 O at 1.51–1.55 Å
P ×4 at 0.0003 0.3221 0.7357; neighbours 4 O at 1.51–1.57 Å
P ×4 at 0.8455 0.8090 0.4208; neighbours 4 O at 1.51–1.58 Å
P ×4 at 0.0097 0.2838 0.4128; neighbours 4 O at 1.51–1.56 Å
P ×4 at 0.9925 0.3509 0.1012; neighbours 4 O at 1.49–1.61 Å
P ×4 at 0.2875 0.2938 0.0901; neighbours 4 O at 1.50–1.56 Å
O ×4 at 0.5884 0.4315 0.6990; neighbours 1 P at 1.52 Å, 2 Na at 2.24–2.83 Å, 1 La at 2.39 Å
O ×4 at 0.0597 0.2815 0.6853; neighbours 1 P at 1.52 Å, 1 La at 2.49 Å, 2 Na at 2.56–2.72 Å
O ×4 at 0.8960 0.8759 0.6739; neighbours 1 Si at 1.58 Å, 1 La at 2.28 Å, 2 Na at 2.35–2.93 Å
O ×4 at 0.9357 0.1080 0.2924; neighbours 1 Si at 1.65 Å, 1 Ti at 1.85 Å, 1 Na at 2.53 Å
O ×4 at 0.9808 0.8277 0.2666; neighbours 1 P at 1.57 Å, 1 Ti at 1.96 Å, 1 La at 2.88 Å
O ×4 at 0.6196 0.5290 0.3113; neighbours 1 P at 1.55 Å, 1 Ti at 2.11 Å, 2 Na at 2.56–2.57 Å
O ×4 at 0.2450 0.3182 0.4060; neighbours 1 P at 1.54 Å, 1 Na at 2.26 Å, 1 La at 2.34 Å
O ×4 at 0.2143 0.7169 0.3582; neighbours 1 Si at 1.60 Å, 2 Na at 2.28–2.66 Å, 1 La at 2.34 Å
O ×4 at 0.0438 0.3518 0.3566; neighbours 1 P at 1.51 Å, 2 Na at 2.41–2.51 Å, 1 La at 2.53 Å
O ×4 at 0.0703 0.6677 0.9705; neighbours 1 P at 1.56 Å, 1 Ti at 1.89 Å, 1 Na at 2.88 Å
O ×4 at 0.1404 0.4006 0.9456; neighbours 1 Si at 1.69 Å, 1 Ti at 1.84 Å, 1 La at 2.91 Å
O ×4 at 0.3731 0.6053 0.9783; neighbours 1 P at 1.51 Å, 3 Na at 2.28–2.32 Å
O ×4 at 0.9916 0.1947 0.0783; neighbours 1 P at 1.52 Å, 3 Na at 2.24–2.39 Å, 1 La at 2.81 Å
O ×4 at 0.8599 0.7983 0.0443; neighbours 1 P at 1.54 Å, 1 Na at 2.37 Å, 2 La at 2.58–2.93 Å
O ×4 at 0.7432 0.3600 0.0222; neighbours 1 Si at 1.60 Å, 1 La at 2.29 Å, 2 Na at 2.41–2.46 Å
O ×4 at 0.7329 0.6417 0.6421; neighbours 1 Si at 1.68 Å, 1 Ti at 1.82 Å, 2 Na at 2.79–2.83 Å
O ×4 at 0.7770 0.3697 0.6069; neighbours 1 P at 1.56 Å, 1 Na at 2.20 Å, 1 Ti at 2.23 Å, 1 La at 2.67 Å
O ×4 at 0.8982 0.5930 0.6108; neighbours 1 P at 1.55 Å, 1 Ti at 2.10 Å, 1 Na at 2.51 Å, 1 La at 2.62 Å
O ×4 at 0.0867 0.0878 0.5702; neighbours 1 Si at 1.60 Å, 2 Na at 2.37–2.39 Å, 1 La at 2.40 Å
O ×4 at 0.3160 0.6173 0.6458; neighbours 1 P at 1.50 Å, 1 Na at 2.41 Å, 1 La at 2.47 Å
O ×4 at 0.0582 0.6203 0.6539; neighbours 1 P at 1.49 Å, 3 Na at 2.25–2.65 Å
O ×4 at 0.3843 0.3953 0.3662; neighbours 1 P at 1.58 Å, 1 Ti at 1.94 Å, 1 Na at 2.78 Å, 1 La at 3.15 Å
O ×4 at 0.0616 0.8364 0.3923; neighbours 1 Si at 1.64 Å, 1 Ti at 1.91 Å, 2 Na at 2.44–3.04 Å
O ×4 at 0.0144 0.1152 0.4105; neighbours 1 P at 1.55 Å, 1 Ti at 2.15 Å, 3 Na at 2.38–2.75 Å
O ×4 at 0.2629 0.5920 0.2501; neighbours 1 Si at 1.59 Å, 2 Na at 2.26–2.30 Å, 1 La at 2.42 Å
O ×4 at 0.0435 0.5728 0.2821; neighbours 1 P at 1.51 Å, 2 Na at 2.46–2.53 Å, 1 La at 2.48 Å
O ×4 at 0.1609 0.2690 0.2630; neighbours 1 P at 1.51 Å, 1 Na at 2.29 Å, 1 La at 2.39 Å
O ×4 at 0.0149 0.4479 0.0430; neighbours 1 P at 1.61 Å, 1 Ti at 1.86 Å, 1 La at 2.72 Å
O ×4 at 0.1970 0.3519 0.0620; neighbours 1 P at 1.55 Å, 1 Ti at 2.06 Å, 2 Na at 2.40–2.71 Å
O ×4 at 0.1726 0.6414 0.0719; neighbours 1 Si at 1.67 Å, 1 Ti at 1.88 Å, 2 Na at 2.34–2.46 Å
O ×4 at 0.9157 0.6667 0.9220; neighbours 1 P at 1.53 Å, 2 Na at 2.26–2.43 Å, 1 La at 2.50 Å
O ×4 at 0.7121 0.6287 0.9608; neighbours 1 Si at 1.60 Å, 1 La at 2.38 Å, 3 Na at 2.38–3.04 Å
O ×4 at 0.8735 0.3508 0.9224; neighbours 1 P at 1.53 Å, 2 Na at 2.34–3.05 Å, 1 La at 2.53 Å
O ×4 at 0.7440 0.4559 0.7421; neighbours 1 P at 1.55 Å, 1 Ti at 1.94 Å, 1 Na at 2.41 Å
O ×4 at 0.9118 0.3841 0.7084; neighbours 1 P at 1.54 Å, 1 Ti at 1.99 Å, 1 Na at 3.01 Å
O ×4 at 0.8591 0.6614 0.7400; neighbours 1 Si at 1.70 Å, 1 Ti at 1.85 Å, 3 Na at 2.34–2.72 Å
Volume 252.9 Å³ per formula unit, formation energy -57.80 eV per formula unit

### Al2GeO4F2
Space group Pnma (No. 62), 36 atoms in the conventional cell
Cell: a = 8.945 Å, b = 8.492 Å, c = 4.735 Å
Al ×8 at 0.1313 0.5819 0.5931; neighbours 2 F at 1.81 Å, 4 O at 1.86–1.89 Å
Ge ×4 at 0.4403 0.7500 0.4003; neighbours 4 O at 1.74 Å
O ×8 at 0.4914 0.5838 0.2067; neighbours 1 Ge at 1.74 Å, 2 Al at 1.86–1.89 Å
O ×4 at 0.2467 0.7500 0.4559; neighbours 1 Ge at 1.75 Å, 2 Al at 1.88 Å
O ×4 at 0.0347 0.7500 0.7786; neighbours 1 Ge at 1.74 Å, 2 Al at 1.89 Å
F ×8 at 0.7490 0.4465 0.1039; neighbours 2 Al at 1.81 Å
Volume 89.9 Å³ per formula unit, formation energy -28.66 eV per formula unit

### LiTiPO5
Space group Pnma (No. 62), 32 atoms in the conventional cell
Cell: a = 7.367 Å, b = 6.360 Å, c = 7.190 Å
Li ×4 at 0.0000 0.0000 0.5000; neighbours 6 O at 2.03–2.20 Å
Ti ×4 at 0.8330 0.7500 0.7797; neighbours 6 O at 1.70–2.24 Å
P ×4 at 0.8740 0.2500 0.8704; neighbours 4 O at 1.53 Å
O ×8 at 0.6285 0.9439 0.2449; neighbours 1 P at 1.53 Å, 1 Ti at 1.98 Å, 1 Li at 2.03 Å
O ×4 at 0.1115 0.7500 0.6534; neighbours 2 Ti at 1.70–2.24 Å, 2 Li at 2.10 Å
O ×4 at 0.7941 0.7500 0.4979; neighbours 1 P at 1.54 Å, 1 Ti at 2.05 Å, 2 Li at 2.20 Å
O ×4 at 0.0485 0.2500 0.9852; neighbours 1 P at 1.53 Å, 1 Ti at 1.90 Å
Volume 84.2 Å³ per formula unit, formation energy -23.23 eV per formula unit

### Na2Ni7O14
Space group P-1 (No. 2), 23 atoms in the conventional cell
Cell: a = 4.823 Å, b = 6.448 Å, c = 8.964 Å, α = 99.90 °, β = 94.61 °, γ = 103.74 °
Na ×2 at 0.1314 0.7736 0.7835; neighbours 6 O at 2.38–2.44 Å
Ni ×2 at 0.5645 0.1395 0.6422; neighbours 6 O at 1.84–1.89 Å
Ni ×2 at 0.1321 0.2762 0.7860; neighbours 6 O at 1.85–1.89 Å
Ni ×2 at 0.2906 0.5753 0.0714; neighbours 6 O at 1.86–2.05 Å
Ni ×1 at 0.0000 0.0000 0.5000; neighbours 6 O at 1.86 Å
O ×2 at 0.7013 0.1230 0.4496; neighbours 3 Ni at 1.86–1.89 Å, 1 Na at 2.44 Å
O ×2 at 0.4179 0.1389 0.8260; neighbours 3 Ni at 1.84–2.05 Å, 1 Na at 2.38 Å
O ×2 at 0.3965 0.5391 0.8734; neighbours 3 Ni at 1.86–1.90 Å, 1 Na at 2.40 Å
O ×2 at 0.2646 0.2614 0.5935; neighbours 3 Ni at 1.86–1.88 Å
O ×2 at 0.8653 0.0129 0.6902; neighbours 3 Ni at 1.87–1.89 Å, 1 Na at 2.44 Å
O ×2 at 0.8312 0.4000 0.7346; neighbours 3 Ni at 1.87 Å, 1 Na at 2.44 Å
O ×2 at 0.9990 0.2918 0.9750; neighbours 3 Ni at 1.85–2.03 Å, 1 Na at 2.38 Å
Volume 264.6 Å³ per formula unit, formation energy -24.38 eV per formula unit

### Y2AgTl
Space group Fm-3m (No. 225), 16 atoms in the conventional cell
Cell: a = 7.356 Å
Y ×8 at 0.7500 0.7500 0.7500; neighbours 4 Ag at 3.19 Å, 4 Tl at 3.19 Å, 6 Y at 3.68 Å
Tl ×4 at 0.0000 0.5000 0.0000; neighbours 8 Y at 3.19 Å
Ag ×4 at 0.0000 0.0000 0.0000; neighbours 8 Y at 3.19 Å
Volume 99.5 Å³ per formula unit, formation energy -1.83 eV per formula unit